Crystal structures of La7I3O18 (computed, ±18 kJ/mol)

A) P-3, 463.8 Å³ per formula unit, energy above the lowest 196.6 kJ/mol; a = 15.343 Å, c = 4.550 Å
   La: 8 to 12 O at 2.36–2.96 Å, 0 to 1 I at 3.27 Å
   I: 1 O at 2.04 Å, 1 La at 3.27 Å
   O: 0 to 1 I at 2.04 Å, 3 to 4 La at 2.36–2.96 Å, 0 to 1 O at 1.50 Å

B) P1, 447.7 Å³ per formula unit, energy above the lowest 0.0 kJ/mol; a = 3.912 Å, b = 15.323 Å, c = 16.685 Å, α = 63.7 °, β = 87.1 °, γ = 88.4 °
   La: 6 to 11 O at 2.28–3.34 Å, 0 to 1 I at 3.23 Å
   I: 2 to 4 O at 1.80–2.27 Å, 0 to 1 La at 3.23 Å, 0 to 1 I at 3.19 Å
   O: 0 to 1 I at 1.80–2.27 Å, 2 to 4 La at 2.28–3.34 Å, 0 to 2 O at 1.44–1.49 Å

* * *

Crystal structures of La8Mn7O24 (±30 kJ/mol)

1) P-1, 463.4 Å³ per formula unit, relative energy 0.0 kJ/mol; a = 7.813 Å, b = 9.462 Å, c = 14.384 Å, α = 89.9 °, β = 74.5 °, γ = 65.7 °
   La: 12 O at 2.40–3.35 Å
   Mn: 6 O at 1.82–2.08 Å
   O: 1 to 2 Mn at 1.82–2.08 Å, 4 La at 2.40–3.35 Å

2) P1, 463.9 Å³ per formula unit, relative energy 0.4 kJ/mol; a = 7.737 Å, b = 7.818 Å, c = 9.400 Å, α = 114.2 °, β = 114.0 °, γ = 90.3 °
   La: 12 O at 2.38–3.31 Å
   Mn: 6 O at 1.83–2.07 Å
   O: 1 to 2 Mn at 1.83–2.07 Å, 4 La at 2.38–3.31 Å

* * *

Crystal structures of LaAc3 (±0.6 kcal/mol)

1) I4/mmm, 169.0 Å³ per formula unit, relative energy 0.0 kcal/mol
   Ac: 4 La at 3.91 Å, 8 Ac at 3.91 Å
   Ac: 8 Ac at 3.91 Å, 4 La at 3.91 Å
   La: 12 Ac at 3.91 Å
2) P6_3/mmc, 170.4 Å³ per formula unit, relative energy 0.8 kcal/mol
   Ac: 4 La at 3.89–3.94 Å, 8 Ac at 3.91–3.97 Å
   La: 12 Ac at 3.89–3.94 Å

* * *

Crystal structures of LaAgPb (±1.9 kJ/mol)

a) P-3m1, 82.3 Å³ per formula unit, energy above the lowest 83.6 kJ/mol
   La: 6 Pb at 3.30–3.86 Å, 6 Ag at 3.32–3.38 Å, 8 La at 3.51–4.93 Å
   Ag: 3 Ag at 2.85 Å, 6 La at 3.32–3.38 Å, 1 Pb at 3.38 Å
   Pb: 3 Pb at 3.00 Å, 6 La at 3.30–3.86 Å, 1 Ag at 3.38 Å

b) P6_3mc, 79.0 Å³ per formula unit, energy above the lowest 0.0 kJ/mol
   La: 6 Ag at 3.21–3.63 Å, 6 Pb at 3.28–3.55 Å, 8 La at 3.90–4.84 Å
   Ag: 4 Pb at 2.86–3.29 Å, 6 La at 3.21–3.63 Å
   Pb: 4 Ag at 2.86–3.29 Å, 6 La at 3.28–3.55 Å